# Crystal structures (calculated, ±0.05 eV/atom)

MnAs
Space group F-43m (No. 216), 8 atoms in the conventional cell
Cell: a = 5.726 Å
Mn ×4 at 0.7500 0.2500 0.7500
As ×4 at 0.5000 0.5000 0.5000
Volume 46.9 Å³ per formula unit, formation energy -0.012 eV/atom
Same arrangement of atoms: ScN, YN, AlP, PtN

CoNi2Se4
Space group Cm (No. 8), 14 atoms in the conventional cell
Cell: a = 12.018 Å, b = 3.584 Å, c = 6.142 Å, β = 119.56 °
Co ×2 at 0.2602 0.0000 0.2793
Ni ×2 at 0.4977 0.5000 0.0023
Ni ×2 at 0.2402 0.5000 0.7218
Se ×2 at 0.1218 0.0000 0.4534
Se ×2 at 0.3797 0.5000 0.5377
Se ×2 at 0.3646 0.0000 0.0267
Se ×2 at 0.1358 0.5000 0.9787
Volume 115.0 Å³ per formula unit, formation energy -0.397 eV/atom